Crystal structures (computed, ±0.05 eV/atom)

Li3Ti2P3O12
Space group P-1 (No. 2), 40 atoms in the conventional cell
Cell: a = 8.293 Å, b = 8.388 Å, c = 8.943 Å, α = 62.70 °, β = 62.70 °, γ = 60.69 °
Li ×2 at 0.2658 0.9279 0.1391; neighbours 4 O at 1.92–2.13 Å
Li ×2 at 0.9221 0.6636 0.1523; neighbours 4 O at 1.93–2.24 Å
Li ×2 at 0.3309 0.7337 0.8590; neighbours 4 O at 1.92–2.13 Å
Ti ×2 at 0.8565 0.8544 0.4364; neighbours 6 O at 1.94–2.13 Å
Ti ×2 at 0.6502 0.6501 0.0464; neighbours 6 O at 1.97–2.09 Å
P ×2 at 0.7497 0.4559 0.7512; neighbours 4 O at 1.49–1.57 Å
P ×2 at 0.5427 0.9600 0.2488; neighbours 4 O at 1.49–1.56 Å
P ×2 at 0.9593 0.2521 0.2482; neighbours 4 O at 1.51–1.57 Å
O ×2 at 0.8038 0.6062 0.5854; neighbours 1 P at 1.49 Å, 1 Ti at 2.03 Å
O ×2 at 0.2065 0.5454 0.0951; neighbours 1 P at 1.57 Å, 2 Li at 1.97–2.13 Å, 1 Ti at 2.08 Å
O ×2 at 0.5305 0.4915 0.8114; neighbours 1 P at 1.55 Å, 1 Ti at 1.97 Å, 1 Li at 1.98 Å
O ×2 at 0.1334 0.7479 0.2636; neighbours 1 P at 1.53 Å, 1 Li at 1.92 Å, 1 Ti at 2.11 Å
O ×2 at 0.9999 0.1933 0.4175; neighbours 1 P at 1.51 Å, 1 Ti at 1.94 Å
O ×2 at 0.1570 0.2137 0.0968; neighbours 1 P at 1.57 Å, 2 Li at 2.02–2.24 Å, 1 Ti at 2.02 Å
O ×2 at 0.6097 0.0014 0.5848; neighbours 1 P at 1.49 Å, 1 Ti at 2.00 Å
O ×2 at 0.7483 0.8594 0.2684; neighbours 1 P at 1.54 Å, 1 Li at 1.93 Å, 1 Ti at 2.05 Å
O ×2 at 0.8373 0.4654 0.1953; neighbours 1 P at 1.53 Å, 1 Li at 1.93 Å, 1 Ti at 2.06 Å
O ×2 at 0.5479 0.1513 0.0960; neighbours 1 P at 1.56 Å, 2 Li at 1.94–2.13 Å, 1 Ti at 2.09 Å
O ×2 at 0.8625 0.1298 0.2608; neighbours 1 P at 1.53 Å, 1 Li at 1.92 Å, 1 Ti at 2.13 Å
O ×2 at 0.4939 0.1597 0.8120; neighbours 1 P at 1.53 Å, 1 Li at 1.94 Å, 1 Ti at 2.04 Å
Volume 229.8 Å³ per formula unit, formation energy -2.788 eV/atom

MgSm2S4
Space group Pnma (No. 62), 28 atoms in the conventional cell
Cell: a = 13.616 Å, b = 8.022 Å, c = 6.541 Å
Sm ×4 at 0.0000 0.5000 0.0000; neighbours 6 S at 2.75–2.80 Å
Sm ×4 at 0.2285 0.2500 0.4882; neighbours 6 S at 2.76–2.84 Å
Mg ×4 at 0.0980 0.7500 0.4192; neighbours 4 S at 2.38–2.47 Å
S ×8 at 0.1711 0.5143 0.2366; neighbours 1 Mg at 2.45 Å, 3 Sm at 2.80–2.84 Å
S ×4 at 0.0661 0.2500 0.7407; neighbours 1 Mg at 2.47 Å, 3 Sm at 2.76–2.78 Å
S ×4 at 0.0909 0.7500 0.7827; neighbours 1 Mg at 2.38 Å, 3 Sm at 2.75–2.80 Å
Volume 178.6 Å³ per formula unit, formation energy -2.130 eV/atom

MgSc4Si4O14
Space group R3m (No. 160), 69 atoms in the conventional cell
Cell: a = 6.532 Å, c = 17.052 Å
Mg ×3 at 0.6667 0.3333 0.0952; neighbours 7 O at 1.95–2.23 Å
Sc ×9 at 0.8557 0.1443 0.1830; neighbours 8 O at 2.04–2.92 Å
Sc ×3 at 0.6667 0.3333 0.3301; neighbours 8 O at 1.95–2.34 Å
Si ×9 at 0.1640 0.8360 0.3301; neighbours 6 O at 1.73–1.89 Å
Si ×3 at 0.3333 0.6667 0.1624; neighbours 6 O at 1.82–1.84 Å
O ×9 at 0.8672 0.7345 0.3128; neighbours 2 Si at 1.73 Å, 2 Sc at 2.22–2.29 Å
O ×9 at 0.2006 0.4013 0.2247; neighbours 2 Si at 1.84 Å, 2 Sc at 2.15 Å
O ×9 at 0.0598 0.5299 0.1059; neighbours 2 Si at 1.82–1.89 Å, 1 Mg at 2.23 Å, 2 Sc at 2.55 Å
O ×9 at 0.7956 0.2044 0.0165; neighbours 2 Si at 1.77 Å, 1 Mg at 1.98 Å, 2 Sc at 2.34–2.92 Å
O ×3 at 0.6667 0.3333 0.2094; neighbours 1 Mg at 1.95 Å, 4 Sc at 2.06–2.19 Å
O ×3 at 0.0000 0.0000 0.1110; neighbours 4 Sc at 1.95–2.04 Å
Volume 210.0 Å³ per formula unit, formation energy -3.154 eV/atom

Sc2MnS4
Space group Fd-3m (No. 227), 56 atoms in the conventional cell, origin choice 2
Cell: a = 10.591 Å
Sc ×16 at 0.7500 0.7500 0.0000; neighbours 6 S at 2.57 Å
Mn ×8 at 0.8750 0.3750 0.8750; neighbours 4 S at 2.43 Å
S ×32 at 0.7426 0.2426 0.7426; neighbours 1 Mn at 2.43 Å, 3 Sc at 2.57 Å
Volume 148.5 Å³ per formula unit, formation energy -1.933 eV/atom

Mn6O7F5
Space group P1 (No. 1), 36 atoms in the conventional cell
Cell: a = 4.557 Å, b = 5.593 Å, c = 14.861 Å, α = 86.95 °, β = 86.48 °, γ = 85.46 °
Mn ×1 at 0.9850 0.8397 0.4206; neighbours 3 O at 1.84–1.95 Å, 3 F at 1.97–2.17 Å
Mn ×1 at 0.9639 0.1457 0.2428; neighbours 3 O at 1.89–1.91 Å, 3 F at 1.97–2.06 Å
Mn ×1 at 0.9836 0.8536 0.0889; neighbours 5 O at 1.81–1.98 Å, 1 F at 2.09 Å
Mn ×1 at 0.9796 0.8303 0.7471; neighbours 4 O at 1.74–1.94 Å, 2 F at 1.99–2.03 Å
Mn ×1 at 0.9753 0.1486 0.5803; neighbours 3 O at 1.85–2.05 Å, 3 F at 1.97–2.08 Å
Mn ×1 at 0.9902 0.1307 0.9108; neighbours 2 O at 1.85–1.90 Å, 4 F at 1.95–2.08 Å
Mn ×1 at 0.5274 0.6540 0.5907; neighbours 4 O at 1.86–2.02 Å, 2 F at 1.96–2.26 Å
Mn ×1 at 0.5400 0.6941 0.9214; neighbours 3 O at 1.88–1.95 Å, 3 F at 1.93–2.57 Å
Mn ×1 at 0.4845 0.6609 0.2502; neighbours 4 O at 1.91–1.96 Å, 2 F at 2.04–2.19 Å
Mn ×1 at 0.5066 0.3747 0.0845; neighbours 3 F at 1.87–2.32 Å, 3 O at 1.89–2.11 Å
Mn ×1 at 0.5311 0.3728 0.4155; neighbours 4 O at 1.87–2.11 Å, 2 F at 1.93–2.55 Å
Mn ×1 at 0.5224 0.3520 0.7508; neighbours 4 O at 1.85–2.20 Å, 2 F at 1.93–2.36 Å
O ×1 at 0.7781 0.8727 0.6508; neighbours 3 Mn at 1.74–2.05 Å
O ×1 at 0.7926 0.8988 0.9772; neighbours 3 Mn at 1.85–1.94 Å
O ×1 at 0.7585 0.1248 0.1356; neighbours 3 Mn at 1.89–1.91 Å
O ×1 at 0.7784 0.1190 0.4756; neighbours 3 Mn at 1.86–1.95 Å
O ×1 at 0.7754 0.0995 0.8071; neighbours 3 Mn at 1.90–1.94 Å
O ×1 at 0.7381 0.6399 0.1396; neighbours 3 Mn at 1.81–2.11 Å
O ×1 at 0.7190 0.3882 0.3001; neighbours 3 Mn at 1.87–1.93 Å
O ×1 at 0.7480 0.6261 0.4817; neighbours 3 Mn at 1.84–2.11 Å
O ×1 at 0.7313 0.3755 0.6404; neighbours 3 Mn at 1.85–1.89 Å
O ×1 at 0.7601 0.6210 0.8140; neighbours 3 Mn at 1.82–2.20 Å
O ×1 at 0.2796 0.6299 0.0274; neighbours 3 Mn at 1.89–1.98 Å
O ×1 at 0.2629 0.6088 0.3621; neighbours 3 Mn at 1.90–1.94 Å
O ×1 at 0.2722 0.6033 0.6972; neighbours 3 Mn at 1.91–1.93 Å
O ×1 at 0.1985 0.8867 0.1901; neighbours 3 Mn at 1.87–1.96 Å
F ×1 at 0.7241 0.8922 0.3120; neighbours 3 Mn at 2.04 Å
F ×1 at 0.7459 0.3939 0.9745; neighbours 3 Mn at 1.91–2.02 Å
F ×1 at 0.2571 0.3854 0.1895; neighbours 3 Mn at 1.87–2.19 Å
F ×1 at 0.2808 0.3807 0.5248; neighbours 3 Mn at 1.93–2.26 Å
F ×1 at 0.2744 0.3516 0.8610; neighbours 3 Mn at 1.93–2.57 Å
F ×1 at 0.2563 0.8944 0.5317; neighbours 3 Mn at 1.96–2.17 Å
F ×1 at 0.1948 0.0902 0.3508; neighbours 3 Mn at 1.97–2.55 Å
F ×1 at 0.2267 0.1117 0.0177; neighbours 3 Mn at 1.97–2.32 Å
F ×1 at 0.2429 0.8541 0.8479; neighbours 3 Mn at 1.93–2.08 Å
F ×1 at 0.2145 0.0943 0.6878; neighbours 3 Mn at 1.99–2.36 Å
Volume 188.2 Å³ per formula unit, formation energy -2.206 eV/atom

Li4CrFeW2O12
Space group P1 (No. 1), 20 atoms in the conventional cell
Cell: a = 4.983 Å, b = 5.335 Å, c = 7.391 Å, α = 85.38 °, β = 89.99 °, γ = 89.93 °
Li ×1 at 0.9952 0.4390 0.7001; neighbours 6 O at 1.94–2.42 Å
Li ×1 at 0.4859 0.8995 0.2118; neighbours 6 O at 2.00–2.30 Å
Li ×1 at 0.9984 0.4483 0.2225; neighbours 6 O at 1.95–2.41 Å
Li ×1 at 0.5224 0.9128 0.7023; neighbours 6 O at 1.94–2.20 Å
Cr ×1 at 0.0069 0.9719 0.9779; neighbours 6 O at 1.63–2.13 Å
Fe ×1 at 0.5024 0.4930 0.4998; neighbours 6 O at 1.92–2.13 Å
W ×1 at 0.9861 0.0057 0.4723; neighbours 6 O at 1.78–2.36 Å
W ×1 at 0.5056 0.4675 0.0025; neighbours 6 O at 1.80–2.15 Å
O ×1 at 0.7075 0.1994 0.5803; neighbours 1 Fe at 1.92 Å, 1 W at 1.94 Å, 2 Li at 1.94–2.16 Å
O ×1 at 0.8668 0.0228 0.2450; neighbours 1 W at 1.78 Å, 2 Li at 2.03–2.36 Å, 1 Cr at 2.13 Å
O ×1 at 0.7011 0.8252 0.9463; neighbours 1 Cr at 1.74 Å, 2 Li at 2.03–2.30 Å, 1 W at 2.15 Å
O ×1 at 0.8102 0.7208 0.5740; neighbours 1 W at 1.86 Å, 2 Li at 1.94–2.04 Å, 1 Fe at 2.06 Å
O ×1 at 0.1894 0.7076 0.0732; neighbours 1 Cr at 1.77 Å, 2 Li at 1.95–2.11 Å, 1 W at 2.12 Å
O ×1 at 0.6152 0.5309 0.2433; neighbours 1 W at 1.92 Å, 2 Li at 1.97–2.06 Å, 1 Fe at 1.97 Å
O ×1 at 0.3742 0.5330 0.7710; neighbours 1 W at 1.84 Å, 2 Li at 2.03–2.18 Å, 1 Fe at 2.13 Å
O ×1 at 0.8142 0.3169 0.9440; neighbours 1 W at 1.80 Å, 1 Cr at 2.07 Å, 2 Li at 2.07–2.41 Å
O ×1 at 0.1710 0.3207 0.4593; neighbours 1 W at 1.91 Å, 1 Fe at 1.93 Å, 2 Li at 2.02–2.12 Å
O ×1 at 0.3063 0.1956 0.0746; neighbours 1 W at 1.80 Å, 2 Li at 2.02–2.37 Å, 1 Cr at 2.07 Å
O ×1 at 0.1356 0.0094 0.7752; neighbours 1 Cr at 1.63 Å, 2 Li at 2.08–2.42 Å, 1 W at 2.36 Å
O ×1 at 0.3056 0.8376 0.4536; neighbours 1 W at 1.84 Å, 2 Li at 2.00–2.20 Å, 1 Fe at 2.09 Å
Volume 195.8 Å³ per formula unit, formation energy -2.140 eV/atom

Ce5Si3
Space group I4/mcm (No. 140), 32 atoms in the conventional cell
Cell: a = 7.785 Å, c = 13.329 Å
Ce ×16 at 0.8206 0.6794 0.3496; neighbours 5 Si at 3.03–3.15 Å, 11 Ce at 3.08–4.05 Å
Ce ×4 at 0.0000 0.0000 0.0000; neighbours 6 Si at 3.13–3.33 Å, 8 Ce at 3.49 Å
Si ×8 at 0.6137 0.8863 0.5000; neighbours 1 Si at 2.50 Å, 8 Ce at 3.03–3.13 Å
Si ×4 at 0.5000 0.5000 0.2500; neighbours 10 Ce at 3.15–3.33 Å
Volume 202.0 Å³ per formula unit, formation energy -0.669 eV/atom

Zn3C
Space group I4mm (No. 107), 8 atoms in the conventional cell
Cell: a = 3.780 Å, c = 9.568 Å
Zn ×4 at 0.5000 0.0000 0.9632; neighbours 2 C at 2.02 Å, 6 Zn at 2.67–2.84 Å
Zn ×2 at 0.5000 0.5000 0.1844; neighbours 1 C at 1.96 Å, 4 Zn at 2.84 Å
C ×2 at 0.0000 0.0000 0.8898; neighbours 5 Zn at 1.96–2.02 Å
Volume 68.3 Å³ per formula unit, formation energy 0.573 eV/atom